## Relaxed crystal structures (computed, from a machine-learned potential, ±0.03 eV per atom)

BaY6B6Si3O24F2
Space group P3m1 (No. 156), 42 atoms in the conventional cell
Cell: a = 10.600 Å, c = 4.662 Å
Ba ×1 at 0.0000 0.0000 0.0123; neighbours 15 O at 2.77–3.43 Å
Y ×3 at 0.5699 0.7849 0.9523; neighbours 7 O at 2.25–2.51 Å, 1 F at 2.38 Å
Y ×3 at 0.7842 0.2158 0.9998; neighbours 8 O at 2.27–3.08 Å, 1 F at 2.35 Å
Si ×3 at 0.4928 0.5072 0.4019; neighbours 4 O at 1.60–1.65 Å
B ×6 at 0.7496 0.7494 0.4825; neighbours 4 O at 1.42–1.54 Å
O ×3 at 0.4260 0.8520 0.1824; neighbours 1 Si at 1.60 Å, 2 Y at 2.25 Å
O ×6 at 0.0259 0.6338 0.6252; neighbours 1 B at 1.54 Å, 1 Si at 1.65 Å, 2 Y at 2.39–2.88 Å
O ×3 at 0.2884 0.1442 0.5975; neighbours 2 B at 1.47 Å, 2 Y at 2.29–3.08 Å, 1 Ba at 3.28 Å
O ×3 at 0.5695 0.1390 0.2328; neighbours 1 Si at 1.61 Å, 2 Y at 2.27 Å
O ×3 at 0.1103 0.8897 0.6054; neighbours 2 B at 1.47 Å, 1 Y at 2.51 Å, 2 Ba at 2.77–3.43 Å
O ×6 at 0.7369 0.9978 0.1793; neighbours 1 B at 1.42 Å, 2 Y at 2.27–2.31 Å, 1 Ba at 2.88 Å
F ×1 at 0.3333 0.6667 0.7454; neighbours 3 Y at 2.38 Å
F ×1 at 0.6667 0.3333 0.7976; neighbours 3 Y at 2.35 Å
Volume 453.7 Å³ per formula unit, formation energy -146.98 eV per formula unit

ZnAlGaS4
Space group I-4 (No. 82), 14 atoms in the conventional cell
Cell: a = 5.280 Å, c = 10.302 Å
Al ×2 at 0.5000 0.5000 0.0000; neighbours 4 S at 2.25 Å
Zn ×2 at 0.0000 0.0000 0.0000; neighbours 4 S at 2.35 Å
Ga ×2 at 0.5000 0.0000 0.2500; neighbours 4 S at 2.28 Å
S ×8 at 0.2362 0.2487 0.3698; neighbours 1 Al at 2.25 Å, 1 Ga at 2.28 Å, 1 Zn at 2.35 Å
Volume 143.6 Å³ per formula unit, formation energy -7.76 eV per formula unit

Li2MnSiO4
Space group Pnma (No. 62), 32 atoms in the conventional cell
Cell: a = 10.666 Å, b = 6.294 Å, c = 4.981 Å
Li ×8 at 0.9131 0.5009 0.6798; neighbours 4 O at 1.92–1.98 Å
Mn ×4 at 0.6649 0.2500 0.6802; neighbours 4 O at 2.04–2.08 Å
Si ×4 at 0.3392 0.2500 0.3282; neighbours 4 O at 1.63 Å
O ×4 at 0.3433 0.2500 0.6559; neighbours 1 Si at 1.63 Å, 2 Li at 1.93 Å, 1 Mn at 2.07 Å
O ×4 at 0.6915 0.2500 0.2669; neighbours 1 Si at 1.64 Å, 2 Li at 1.97 Å, 1 Mn at 2.08 Å
O ×8 at 0.4086 0.4624 0.2138; neighbours 1 Si at 1.63 Å, 2 Li at 1.92–1.98 Å, 1 Mn at 2.04 Å
Volume 83.6 Å³ per formula unit, formation energy -21.54 eV per formula unit